# Crystal structure (calculated, from a machine-learned potential, ±3 kJ/mol per atom)

C3F2
Space group Fdd2 (No. 43), 240 atoms in the conventional cell
Cell: a = 13.296 Å, b = 19.764 Å, c = 10.763 Å
C ×16 at 0.4669 0.9718 0.7269; neighbours 3 C at 1.40–1.47 Å
C ×16 at 0.3619 0.7366 0.6442; neighbours 1 F at 1.33 Å, 2 C at 1.38 Å
C ×16 at 0.8161 0.9297 0.1094; neighbours 1 F at 1.33 Å, 2 C at 1.38 Å
C ×16 at 0.4760 0.9689 0.9518; neighbours 1 F at 1.32 Å, 2 C at 1.38 Å
C ×16 at 0.7590 0.9271 0.0020; neighbours 1 F at 1.33 Å, 2 C at 1.38 Å
C ×16 at 0.9499 0.9850 0.9987; neighbours 3 C at 1.39–1.46 Å
C ×16 at 0.4129 0.9572 0.6110; neighbours 3 C at 1.40–1.47 Å
C ×16 at 0.4554 0.7060 0.6438; neighbours 1 F at 1.32 Å, 2 C at 1.38 Å
C ×16 at 0.4482 0.9396 0.8402; neighbours 1 F at 1.33 Å, 2 C at 1.38 Å
F ×16 at 0.4545 0.9388 0.0584; neighbours 1 C at 1.32 Å
F ×16 at 0.6674 0.9005 0.0054; neighbours 1 C at 1.33 Å
F ×16 at 0.4057 0.8786 0.8465; neighbours 1 C at 1.33 Å
F ×16 at 0.4884 0.7940 0.0421; neighbours 1 C at 1.32 Å
F ×16 at 0.2697 0.9086 0.7117; neighbours 1 C at 1.33 Å
F ×16 at 0.3361 0.7704 0.5422; neighbours 1 C at 1.33 Å
Volume 58.9 Å³ per formula unit, formation energy -318 kJ/mol